Relaxed crystal structures (calculated, machine-learned potential, ±0.05 eV per atom)

ScVFe
Space group I4mm (No. 107), 6 atoms in the conventional cell
Cell: a = 3.031 Å, c = 9.903 Å
Sc ×2 at 0.0000 0.0000 0.1721
V ×2 at 0.5000 0.5000 0.9760
Fe ×2 at 0.5000 0.5000 0.3520
Volume 45.5 Å³ per formula unit, formation energy 0.09 eV per formula unit

---

YScFe4
Space group F-43m (No. 216), 24 atoms in the conventional cell
Cell: a = 7.172 Å
Y ×4 at 0.7500 0.7500 0.7500
Sc ×4 at 0.5000 0.0000 0.0000
Fe ×16 at 0.8746 0.1254 0.8746
Volume 92.2 Å³ per formula unit, formation energy -0.72 eV per formula unit
Same arrangement of atoms: ZrTaCo4, Be4NiAl, NdPt4In, YbNi4Au